## TiNb2O7 polymorphs (calculated, ±6 kJ/mol)

A) P1, 131.9 Å³ per formula unit, relative energy 0.0 kJ/mol; a = 7.604 Å, b = 10.324 Å, c = 11.237 Å, α = 66.6 °, β = 80.2 °, γ = 79.4 °
   Ti: 6 O at 1.72–2.29 Å
   Nb: 6 O at 1.77–2.35 Å
   O: 0 to 3 Nb at 1.77–2.35 Å, 0 to 2 Ti at 1.72–2.29 Å
B) P1, 132.4 Å³ per formula unit, relative energy 1.5 kJ/mol; a = 3.812 Å, b = 10.314 Å, c = 11.245 Å, α = 66.8 °, β = 80.3 °, γ = 79.5 °
   Ti: 6 O at 1.72–2.25 Å
   Nb: 6 O at 1.77–2.32 Å
   O: 0 to 3 Nb at 1.77–2.32 Å, 0 to 2 Ti at 1.72–2.25 Å
C) P1, 132.3 Å³ per formula unit, relative energy 4.0 kJ/mol; a = 3.818 Å, b = 10.382 Å, c = 11.187 Å, α = 109.8 °, β = 99.8 °, γ = 100.6 °
   Ti: 6 O at 1.71–2.23 Å
   Nb: 6 O at 1.77–2.28 Å
   O: 0 to 3 Nb at 1.77–2.28 Å, 0 to 3 Ti at 1.71–2.23 Å
D) P1, 132.9 Å³ per formula unit, relative energy 8.3 kJ/mol; a = 3.795 Å, b = 10.370 Å, c = 11.304 Å, α = 66.5 °, β = 80.3 °, γ = 79.5 °
   Ti: 6 O at 1.68–2.27 Å
   Nb: 6 O at 1.76–2.41 Å
   O: 0 to 3 Nb at 1.76–2.41 Å, 0 to 2 Ti at 1.68–2.27 Å

## Relaxed crystal structures (±0.05 eV/atom)

TiNbHO5
Space group Pnma (No. 62), 32 atoms in the conventional cell
Cell: a = 6.509 Å, b = 3.773 Å, c = 16.759 Å
Ti ×4 at 0.8183 0.7500 0.4663; neighbours 6 O at 1.74–2.20 Å
Nb ×4 at 0.2910 0.7500 0.3796; neighbours 6 O at 1.72–2.35 Å
H ×4 at 0.9108 0.7500 0.3135; neighbours 1 O at 0.99 Å
O ×4 at 0.9743 0.7500 0.3674; neighbours 1 H at 0.99 Å, 1 Ti at 1.94 Å, 1 Nb at 2.07 Å
O ×4 at 0.5761 0.7500 0.4226; neighbours 1 Ti at 1.74 Å, 1 Nb at 1.99 Å
O ×4 at 0.1396 0.7500 0.5068; neighbours 3 Ti at 1.96–2.20 Å, 1 Nb at 2.35 Å
O ×4 at 0.3350 0.7500 0.2782; neighbours 1 Nb at 1.72 Å
O ×4 at 0.7295 0.7500 0.5848; neighbours 2 Nb at 1.98 Å, 1 Ti at 2.07 Å
Volume 102.9 Å³ per formula unit, formation energy -2.652 eV/atom

Al6Bi24Cl23
Space group P1 (No. 1), 106 atoms in the conventional cell
Cell: a = 15.079 Å, b = 15.314 Å, c = 16.028 Å, α = 85.11 °, β = 83.54 °, γ = 71.52 °
Al: neighbours 3 to 4 Cl at 2.07–2.35 Å
Bi: neighbours 0 to 6 Bi at 3.00–3.68 Å, 0 to 2 Cl at 2.55–3.35 Å
Cl: neighbours 0 to 2 Al at 2.07–2.35 Å, 0 to 4 Bi at 2.55–3.35 Å
Volume 1741.4 Å³ per formula unit, formation energy -0.850 eV/atom

Mo2O5
Space group Pmmn (No. 59), 14 atoms in the conventional cell, origin choice 2
Cell: a = 3.841 Å, b = 12.160 Å, c = 4.014 Å
Mo ×4 at 0.7500 0.5995 0.3953; neighbours 6 O at 1.70–2.31 Å
O ×2 at 0.7500 0.7500 0.4720; neighbours 2 Mo at 1.86 Å
O ×4 at 0.7500 0.6002 0.9714; neighbours 2 Mo at 1.70–2.31 Å
O ×4 at 0.2500 0.5663 0.4947; neighbours 3 Mo at 2.00–2.06 Å
Volume 93.7 Å³ per formula unit, formation energy -1.926 eV/atom

## TiNbN2 polymorphs (±7 meV/atom)

A) P4/mmm, 40.2 Å³ per formula unit, energy above the lowest 22 meV/atom; a = 3.055 Å, c = 4.310 Å
   Ti (0.000, 0.000, 0.000): 6 N at 2.15 Å
   Nb (0.500, 0.500, 0.500): 6 N at 2.15 Å
   N (0.000, 0.000, 0.500): 2 Ti at 2.15 Å, 4 Nb at 2.16 Å
   N (0.500, 0.500, 0.000): 2 Nb at 2.15 Å, 4 Ti at 2.16 Å

B) R-3m, 40.0 Å³ per formula unit, energy above the lowest 0 meV/atom; a = 3.032 Å, c = 15.070 Å
   Ti (0.000, 0.000, 0.500): 6 N at 2.11 Å
   Nb (0.333, 0.667, 0.667): 6 N at 2.20 Å
   N (0.333, 0.667, 0.422): 3 Ti at 2.11 Å, 3 Nb at 2.20 Å

C) I4_1/amd, 40.1 Å³ per formula unit, energy above the lowest 10 meV/atom; a = 4.317 Å, c = 8.614 Å; origin choice 2
   Ti (0.500, 0.750, 0.375): 6 N at 2.11–2.16 Å
   Nb (0.000, 0.750, 0.625): 6 N at 2.16–2.20 Å
   N (0.000, 0.250, 0.630): 3 Ti at 2.11–2.16 Å, 3 Nb at 2.16–2.20 Å

## MgCu3Ti2Nb2O12 polymorphs

A) P1, 221.3 Å³ per formula unit, relative energy 84 meV/atom; a = 6.559 Å, b = 6.572 Å, c = 6.613 Å, α = 109.1 °, β = 110.9 °, γ = 107.7 °
   Mg: 6 O at 2.10–2.23 Å
   Ti: 6 O at 1.83–2.24 Å, 0 to 2 Cu at 2.55–2.67 Å
   Nb: 6 O at 1.86–2.25 Å, 0 to 1 Cu at 2.63 Å
   Cu: 3 to 4 O at 1.80–2.36 Å, 0 to 1 Cu at 2.23 Å, 0 to 1 Ti at 2.55–2.67 Å, 0 to 1 Nb at 2.63 Å
   O: 0 to 2 Ti at 1.83–2.24 Å, 0 to 2 Cu at 1.80–2.36 Å, 0 to 1 Mg at 2.10–2.23 Å, 0 to 2 Nb at 1.86–2.25 Å

B) Cm, 211.4 Å³ per formula unit, relative energy 0 meV/atom; a = 10.486 Å, b = 7.522 Å, c = 7.475 Å, β = 134.2 °
   Mg: 6 O at 2.00–2.29 Å
   Ti: 6 O at 1.80–2.15 Å
   Nb: 6 O at 1.88–2.09 Å
   Cu: 4 O at 1.95–2.14 Å
   O: 1 Cu at 1.95–2.14 Å, 0 to 1 Mg at 2.00–2.29 Å, 0 to 2 Ti at 1.80–2.15 Å, 0 to 2 Nb at 1.88–2.09 Å

C) P1, 220.7 Å³ per formula unit, relative energy 100 meV/atom; a = 6.404 Å, b = 6.515 Å, c = 6.668 Å, α = 109.3 °, β = 107.3 °, γ = 109.2 °
   Mg: 6 O at 1.97–2.57 Å
   Ti: 6 O at 1.76–2.61 Å, 1 Cu at 2.58–2.68 Å
   Nb: 6 O at 1.85–2.20 Å, 0 to 1 Cu at 2.63 Å
   Cu: 3 to 5 O at 1.98–2.29 Å, 0 to 2 Ti at 2.58–2.68 Å, 0 to 1 Nb at 2.63 Å
   O: 0 to 2 Ti at 1.76–2.61 Å, 0 to 2 Cu at 1.98–2.29 Å, 0 to 1 Mg at 1.97–2.57 Å, 0 to 2 Nb at 1.85–2.20 Å

## Relaxed crystal structure (±0.03 eV per atom)

TiNbO4
Space group Cmmm (No. 65), 12 atoms in the conventional cell
Cell: a = 6.597 Å, b = 6.739 Å, c = 2.963 Å
Ti ×2 at 0.5000 0.0000 0.0000; neighbours 6 O at 1.97 Å
Nb ×2 at 0.0000 0.0000 0.5000; neighbours 6 O at 2.00–2.03 Å
O ×4 at 0.5000 0.2933 0.0000; neighbours 1 Ti at 1.98 Å, 2 Nb at 2.03 Å
O ×4 at 0.3039 0.0000 0.5000; neighbours 2 Ti at 1.97 Å, 1 Nb at 2.00 Å
Volume 65.9 Å³ per formula unit, formation energy -17.93 eV per formula unit

## Relaxed crystal structure (±3 kJ/mol per atom)

FeTiNbO6
Space group P4_2nm (No. 102), 18 atoms in the conventional cell
Cell: a = 4.638 Å, c = 8.984 Å
Ti ×2 at 0.5000 0.5000 0.5001; neighbours 6 O at 1.95–1.97 Å
Nb ×2 at 0.5000 0.5000 0.1656; neighbours 6 O at 1.96–1.99 Å
Fe ×2 at 0.5000 0.5000 0.8319; neighbours 6 O at 1.99–2.02 Å
O ×4 at 0.1927 0.8073 0.8352; neighbours 1 Ti at 1.95 Å, 1 Nb at 1.98 Å, 1 Fe at 2.02 Å
O ×4 at 0.2001 0.7999 0.5032; neighbours 1 Nb at 1.96 Å, 1 Ti at 1.97 Å, 1 Fe at 2.02 Å
O ×4 at 0.1963 0.8037 0.1628; neighbours 1 Ti at 1.95 Å, 1 Fe at 1.99 Å, 1 Nb at 1.99 Å
Volume 96.6 Å³ per formula unit, formation energy -2312 kJ/mol
Same arrangement of atoms: CrTiNbO6, CrSbTeO6, GaTiTaO6, CrVSbO6